Relaxed crystal structures (computed, from a machine-learned potential, ±1.5 kcal/mol per atom)

### Y4N2S3
Space group C2/m (No. 12), 18 atoms in the conventional cell
Cell: a = 12.842 Å, b = 3.810 Å, c = 9.793 Å, β = 128.34 °
Y ×4; neighbours 3 N at 2.23–2.31 Å, 3 S at 2.86–2.90 Å
Y ×4; neighbours 1 N at 2.14 Å, 5 S at 2.71–2.99 Å
S ×2; neighbours 6 Y at 2.79–2.86 Å
S ×4; neighbours 5 Y at 2.71–2.99 Å
N ×4; neighbours 4 Y at 2.14–2.31 Å
Volume 187.9 Å³ per formula unit, formation energy -459 kcal/mol

---

### PrCo3
Space group R-3m (No. 166), 36 atoms in the conventional cell
Cell: a = 5.050 Å, c = 24.748 Å
Pr ×6; neighbours 12 Co at 2.94–3.15 Å, 10 Pr at 3.19–5.05 Å
Pr ×3; neighbours 18 Co at 2.92–3.21 Å, 8 Pr at 3.48–5.05 Å
Co ×18; neighbours 7 Co at 2.44–2.58 Å, 5 Pr at 2.94–3.21 Å
Co ×6; neighbours 9 Co at 2.44–2.92 Å, 3 Pr at 2.92 Å
Co ×3; neighbours 6 Co at 2.58 Å, 6 Pr at 2.99 Å
Volume 60.7 Å³ per formula unit, formation energy -8 kcal/mol
Same arrangement of atoms: PrNi3, LaNi3, ThCo3, UCo3

---

### CsTi3Si2P6O25
Space group C2 (No. 5), 148 atoms in the conventional cell
Cell: a = 8.176 Å, b = 14.197 Å, c = 17.255 Å, β = 90.21 °
Cs ×2; neighbours 18 O at 3.19–4.00 Å
Cs ×2; neighbours 16 O at 3.14–4.05 Å
Ti ×4; neighbours 6 O at 1.93–1.95 Å
Ti ×4; neighbours 6 O at 1.97–2.06 Å
Ti ×2; neighbours 6 O at 1.93 Å
Ti ×2; neighbours 6 O at 1.91–1.93 Å
Si ×4; neighbours 4 O at 1.58–1.62 Å
Si ×4; neighbours 4 O at 1.58–1.61 Å
P ×4; neighbours 4 O at 1.50–1.58 Å
P ×4; neighbours 4 O at 1.50–1.58 Å
P ×4; neighbours 4 O at 1.49–1.58 Å
P ×4; neighbours 4 O at 1.50–1.57 Å
P ×4; neighbours 4 O at 1.50–1.58 Å
P ×4; neighbours 4 O at 1.49–1.58 Å
O ×4; neighbours 1 P at 1.53 Å, 1 Ti at 1.93 Å, 1 Cs at 3.19 Å
O ×4; neighbours 1 P at 1.52 Å, 1 Ti at 1.93 Å, 1 Cs at 3.19 Å
O ×4; neighbours 1 P at 1.52 Å, 1 Ti at 1.94 Å, 1 Cs at 3.19 Å
O ×4; neighbours 1 P at 1.49 Å, 1 Ti at 2.04 Å, 1 Cs at 3.15 Å
O ×4; neighbours 1 P at 1.50 Å, 1 Ti at 1.97 Å, 1 Cs at 3.19 Å
O ×4; neighbours 1 P at 1.50 Å, 1 Ti at 2.03 Å, 1 Cs at 3.14 Å
O ×4; neighbours 1 P at 1.49 Å, 1 Ti at 2.06 Å
O ×4; neighbours 1 P at 1.50 Å, 1 Ti at 2.01 Å
O ×4; neighbours 1 P at 1.50 Å, 1 Ti at 2.04 Å
O ×4; neighbours 1 P at 1.53 Å, 1 Ti at 1.94 Å
O ×4; neighbours 1 P at 1.53 Å, 1 Ti at 1.93 Å
O ×4; neighbours 1 P at 1.52 Å, 1 Ti at 1.95 Å
O ×4; neighbours 1 P at 1.52 Å, 1 Ti at 1.93 Å, 1 Cs at 3.55 Å
O ×4; neighbours 1 P at 1.52 Å, 1 Ti at 1.93 Å, 1 Cs at 3.56 Å
O ×4; neighbours 1 P at 1.52 Å, 1 Ti at 1.93 Å, 1 Cs at 3.50 Å
O ×4; neighbours 1 P at 1.51 Å, 1 Ti at 1.93 Å, 1 Cs at 3.64 Å
O ×4; neighbours 1 P at 1.52 Å, 1 Ti at 1.92 Å, 1 Cs at 3.65 Å
O ×4; neighbours 1 P at 1.52 Å, 1 Ti at 1.91 Å, 1 Cs at 3.61 Å
O ×4; neighbours 2 Si at 1.58 Å
O ×4; neighbours 1 P at 1.58 Å, 1 Si at 1.62 Å, 1 Cs at 3.93 Å
O ×4; neighbours 1 P at 1.58 Å, 1 Si at 1.62 Å, 1 Cs at 3.93 Å
O ×4; neighbours 1 P at 1.58 Å, 1 Si at 1.62 Å, 1 Cs at 4.00 Å
O ×4; neighbours 1 P at 1.58 Å, 1 Si at 1.61 Å, 1 Cs at 4.02 Å
O ×4; neighbours 1 P at 1.57 Å, 1 Si at 1.61 Å, 1 Cs at 4.05 Å
O ×4; neighbours 1 P at 1.58 Å, 1 Si at 1.61 Å
Volume 500.7 Å³ per formula unit, formation energy -2423 kcal/mol

---

### Nb2Te3
Space group C2/m (No. 12), 20 atoms in the conventional cell
Cell: a = 14.888 Å, b = 3.658 Å, c = 10.569 Å, β = 123.89 °
Nb ×4; neighbours 6 Te at 2.76–3.06 Å, 5 Nb at 3.04–3.66 Å
Nb ×4; neighbours 6 Te at 2.78–2.90 Å, 5 Nb at 3.14–3.66 Å
Te ×4; neighbours 4 Nb at 2.78–3.06 Å
Te ×4; neighbours 4 Nb at 2.76–2.90 Å
Te ×4; neighbours 4 Nb at 2.82 Å, 1 Te at 3.23 Å
Volume 119.4 Å³ per formula unit, formation energy -66 kcal/mol

---

### CuGaO2
Space group P6_3/mmc (No. 194), 8 atoms in the conventional cell
Cell: a = 2.964 Å, c = 11.398 Å
Ga ×2; neighbours 6 O at 1.98 Å
Cu ×2; neighbours 2 O at 1.85 Å
O ×4; neighbours 1 Cu at 1.85 Å, 3 Ga at 1.98 Å
Volume 43.4 Å³ per formula unit, formation energy -155 kcal/mol
Same arrangement of atoms: AgScO2, InAuO2, CuCrO2, CuAlO2

---

### Sm3Np
Space group Pm-3m (No. 221), 4 atoms in the conventional cell
Cell: a = 4.944 Å
Sm ×3; neighbours 14 Sm at 3.50–4.94 Å, 4 Np at 3.50 Å
Np ×1; neighbours 12 Sm at 3.50 Å
Volume 120.8 Å³ per formula unit, formation energy 15 kcal/mol
Same arrangement of atoms: Cs3Pt, Ho3Hg, Tb3Al